Lowest-energy products of mixtures of solids, 0 K (computed, machine-learned potential)

DyI3 + 3 K → Dy + 3 KI   -4.17 ± 0.14 eV
Hg2F2 + BeF2: no products of lower energy found
3 PtS2 + 4 Sm → 3 Pt + 2 Sm2S3   -20.55 ± 0.4 eV

* * *

CsF + AlF3 → CsAlF4   -0.73 ± 0.04 eV
YBr3 + AsBr3: no products of lower energy found
2 Mg3N2 + 7 Eu → 3 Mg2Eu + 4 EuN   -1.95 ± 1.4 eV
PBr5 + 5 K → P + 5 KBr   -18.07 ± 0.2 eV
HfCl4 + Cd: no products of lower energy found
Pm2O3 + Tb2O3: no products of lower energy found
Pr2S3 + H2S: no products of lower energy found
HgBr2 + ThBr4: no products of lower energy found
Er2Te3 + HfTe2: no products of lower energy found
LuF3 + Tm: no products of lower energy found

* * *

MnCl2 + 2 K -> Mn + 2 KCl
Formation energies (kJ/mol): MnCl2 -494; K 0; Mn 0; KCl -437.
ΔE = 1×(0) + 2×(-437) − 1×(-494) − 2×(0) = -380 ± 10 kJ/mol

NiSe + Sc2Se3: no products of lower energy found

RuF3 + VF5 -> RuF4 + VF4
Formation energies (kJ/mol): RuF3 -636; VF5 -1508; RuF4 -794; VF4 -1387.
ΔE = 1×(-794) + 1×(-1387) − 1×(-636) − 1×(-1508) = -37 ± 7 kJ/mol